# Lowest-energy products of mixtures of solids, 0 K (computed)

CuBr2 + SiBr4: no products of lower energy found
Mn3N2 + 2 Tb ⟶ 3 Mn + 2 TbN   -5.55 ± 0.6 eV
EuSe + Ga2Se3 ⟶ EuGa2Se4   -0.35 ± 0.2 eV
MgS + Ba ⟶ Mg + BaS   -1.42 ± 0.1 eV

# CuBrO2 polymorphs (±3 kJ/mol)

A) C2, 72.9 Å³ per formula unit, relative energy 23.7 kJ/mol; a = 11.556 Å, b = 6.932 Å, c = 3.639 Å, β = 90.2 °
   Cu (0.165, 0.507, 0.252): 2 O at 1.92 Å, 2 Br at 2.40 Å
   Br (0.200, 0.008, 0.247): 2 Cu at 2.40 Å
   O (0.053, 0.378, 0.552): 1 O at 1.28 Å, 1 Cu at 1.92 Å
   O (0.553, 0.136, 0.948): 1 O at 1.29 Å, 1 Cu at 1.92 Å
B) C222_1, 68.8 Å³ per formula unit, relative energy 32.0 kJ/mol; a = 7.020 Å, b = 10.595 Å, c = 3.702 Å
   Cu (0.268, 0.000, 0.000): 2 O at 1.90 Å, 2 Br at 2.40 Å
   Br (0.500, 0.858, 0.250): 2 Cu at 2.40 Å
   O (0.590, 0.591, 0.713): 1 O at 1.29 Å, 1 Cu at 1.90 Å
C) C2/m, 53.6 Å³ per formula unit, relative energy 0.0 kJ/mol; a = 6.365 Å, b = 2.878 Å, c = 5.861 Å, β = 93.3 °
   Cu (0.500, 0.000, 0.000): 4 O at 1.90 Å
   Br (0.500, 0.500, 0.500): 2 O at 2.00 Å, 2 Br at 2.88 Å
   O (0.604, 0.500, 0.828): 2 Cu at 1.90 Å, 1 Br at 2.00 Å

# Lowest-energy products of mixtures of solids, 0 K

3 CuBr2 + 2 Fe -> Cu + 2 CuBr + 2 FeBr2
Formation energies (kcal/mol): CuBr2 -29.7; Fe 0.0; Cu 0.0; CuBr -23.5; FeBr2 -55.9.
ΔE = 1×(0.0) + 2×(-23.5) + 2×(-55.9) − 3×(-29.7) − 2×(0.0) ≈ -70 ± 5 kcal/mol

PbCl2 + TmCl3: no products of lower energy found

FeBr2 + Ag: no products of lower energy found

BaI2 + Na: no products of lower energy found

InBr3 + CoBr2: no products of lower energy found

SiF4 + UF6: no products of lower energy found

LaI3 + NdI3: no products of lower energy found

TiS2 + SiS2: no products of lower energy found

NiS + Lu2S3: no products of lower energy found

BF3 + La -> B + LaF3
Formation energies (kcal/mol): BF3 -279; La 0; B 0; LaF3 -412.
ΔE = 1×(0) + 1×(-412) − 1×(-279) − 1×(0) = -133 ± 2 kcal/mol

CuBr2 + Ca -> Cu + CaBr2
Formation energies (kJ/mol): CuBr2 -124.4; Ca 0.0; Cu 0.0; CaBr2 -671.8.
ΔE = 1×(0.0) + 1×(-671.8) − 1×(-124.4) − 1×(0.0) ≈ -547 ± 8 kJ/mol

Tc2O7 + Tl2O3: no products of lower energy found

CoBr2 + GaBr3: no products of lower energy found

PrI3 + CsI: no products of lower energy found

# CuBr2 polymorphs (±0.5 kcal/mol)

1) C2/m, 74.8 Å³ per formula unit, relative energy 0.0 kcal/mol; a = 7.090 Å, b = 3.472 Å, c = 6.933 Å, β = 118.8 °
   Cu (0.000, 0.000, 0.000): 6 Br at 2.41–3.09 Å
   Br (0.771, 0.500, 0.759): 3 Cu at 2.41–3.09 Å
2) Amm2, 69.0 Å³ per formula unit, relative energy 13.8 kcal/mol; a = 4.558 Å, b = 4.927 Å, c = 6.147 Å
   Cu (0.500, 0.500, 0.433): 5 Br at 2.40–2.58 Å
   Br (0.500, 0.500, 0.012): 3 Cu at 2.51–2.58 Å
   Br (0.000, 0.500, 0.555): 2 Cu at 2.40 Å
3) P4/mmm, 89.5 Å³ per formula unit, relative energy 24.1 kcal/mol; a = 4.757 Å, c = 3.958 Å
   Cu (0.000, 0.000, 0.000): 4 Br at 2.38 Å
   Br (0.000, 0.500, 0.000): 2 Cu at 2.38 Å
4) C2/m, 75.0 Å³ per formula unit, relative energy 0.0 kcal/mol; a = 7.091 Å, b = 3.473 Å, c = 6.938 Å, β = 118.6 °
   Cu (0.500, 0.500, 0.500): 6 Br at 2.41–3.09 Å
   Br (0.228, 0.500, 0.740): 3 Cu at 2.41–3.09 Å

# Lowest-energy products of mixtures of solids, 0 K

CuBr2 + PaBr5: no products of lower energy found
BeS + Al: no products of lower energy found
Zr3N4 + NH3: no products of lower energy found
NdBr3 + GaBr3: no products of lower energy found